## Crystal structures (computed, ±0.07 eV/atom)

### ScH11Br2O6
Space group P-1 (No. 2), 40 atoms in the conventional cell
Cell: a = 7.340 Å, b = 8.312 Å, c = 8.635 Å, α = 94.49 °, β = 114.66 °, γ = 102.28 °
Sc ×2 at 0.1242 0.1595 0.6730; neighbours 7 O at 2.05–2.21 Å
H ×2 at 0.9461 0.1757 0.3266; neighbours 1 O at 0.97 Å
H ×2 at 0.9335 0.1547 0.8996; neighbours 1 O at 0.98 Å
H ×2 at 0.8512 0.9729 0.7896; neighbours 1 O at 0.97 Å
H ×2 at 0.5412 0.1636 0.9053; neighbours 1 O at 0.98 Å
H ×2 at 0.4247 0.9806 0.8008; neighbours 1 O at 0.97 Å
H ×2 at 0.4108 0.4521 0.6620; neighbours 1 O at 0.97 Å
H ×2 at 0.3687 0.3104 0.5113; neighbours 1 O at 0.97 Å
H ×2 at 0.8045 0.3187 0.5175; neighbours 1 O at 0.97 Å
H ×2 at 0.9576 0.4426 0.6943; neighbours 1 O at 0.97 Å
H ×2 at 0.3429 0.3209 0.0240; neighbours 1 O at 0.97 Å
H ×2 at 0.2544 0.4587 0.9284; neighbours 1 O at 0.98 Å
Br ×2 at 0.1237 0.6845 0.9106
Br ×2 at 0.5358 0.7511 0.7053
O ×2 at 0.9675 0.0986 0.4070; neighbours 1 H at 0.97 Å, 2 Sc at 2.05–2.07 Å
O ×2 at 0.9554 0.0791 0.8206; neighbours 2 H at 0.97 Å, 1 Sc at 2.17 Å
O ×2 at 0.4037 0.0874 0.8321; neighbours 2 H at 0.97 Å, 1 Sc at 2.18 Å
O ×2 at 0.3464 0.3337 0.6132; neighbours 2 H at 0.97 Å, 1 Sc at 2.20 Å
O ×2 at 0.9401 0.3428 0.6172; neighbours 2 H at 0.97 Å, 1 Sc at 2.20 Å
O ×2 at 0.2910 0.3547 0.9113; neighbours 2 H at 0.97 Å, 1 Sc at 2.21 Å
Volume 229.7 Å³ per formula unit, formation energy -1.397 eV/atom

### SmH18Br3O18
Space group P6_3mc (No. 186), 80 atoms in the conventional cell
Cell: a = 11.770 Å, c = 6.611 Å
Sm ×2 at 0.3333 0.6667 0.2459; neighbours 9 O at 2.42–2.49 Å
H ×12 at 0.1181 0.3703 0.2604; neighbours 1 O at 0.97 Å
H ×12 at 0.5026 0.8731 0.5704; neighbours 1 O at 0.97 Å
H ×12 at 0.4956 0.1243 0.4320; neighbours 1 O at 0.97 Å
Br ×6 at 0.7400 0.8700 0.7566; neighbours 3 O at 1.63–1.67 Å
O ×6 at 0.1564 0.5782 0.4945; neighbours 2 H at 0.97 Å, 1 Sm at 2.44 Å
O ×6 at 0.8453 0.4227 0.5055; neighbours 2 H at 0.97 Å, 1 Sm at 2.42 Å
O ×6 at 0.5774 0.7887 0.2315; neighbours 2 H at 0.97 Å, 1 Sm at 2.49 Å
O ×12 at 0.6396 0.7079 0.7522; neighbours 1 Br at 1.67 Å
O ×6 at 0.8094 0.9047 0.5348; neighbours 1 Br at 1.63 Å
Volume 396.6 Å³ per formula unit, formation energy -0.977 eV/atom

### Sn4H26Br12O15
Space group Pc (No. 7), 114 atoms in the conventional cell
Cell: a = 14.048 Å, b = 9.508 Å, c = 14.291 Å, β = 118.54 °
Sn ×2 at 0.1681 0.0099 0.9304; neighbours 3 O at 2.07–2.16 Å, 3 Br at 2.52–2.55 Å
Sn ×2 at 0.8307 0.5084 0.5717; neighbours 3 O at 2.07–2.17 Å, 3 Br at 2.50–2.56 Å
Sn ×2 at 0.3255 0.7412 0.0734; neighbours 3 O at 2.07–2.16 Å, 3 Br at 2.50–2.56 Å
Sn ×2 at 0.6732 0.2391 0.4272; neighbours 3 O at 2.07–2.14 Å, 3 Br at 2.50–2.56 Å
H ×2 at 0.4305 0.8652 0.2729; neighbours 1 O at 1.00 Å
H ×2 at 0.5698 0.3698 0.2270; neighbours 1 O at 1.00 Å
H ×2 at 0.1067 0.7782 0.9957; neighbours 1 O at 0.99 Å
H ×2 at 0.8835 0.3071 0.4695; neighbours 1 O at 0.98 Å
H ×2 at 0.1072 0.4368 0.8927; neighbours 1 O at 0.97 Å
H ×2 at 0.9044 0.9662 0.5992; neighbours 1 O at 0.97 Å
H ×2 at 0.1563 0.7836 0.8027; neighbours 1 O at 0.97 Å
H ×2 at 0.8480 0.2725 0.6910; neighbours 1 O at 0.97 Å
H ×2 at 0.5145 0.0907 0.9945; neighbours 1 O at 0.98 Å
H ×2 at 0.4836 0.5886 0.5070; neighbours 1 O at 0.98 Å
H ×2 at 0.5538 0.0229 0.1053; neighbours 1 O at 0.97 Å
H ×2 at 0.4438 0.5186 0.3967; neighbours 1 O at 0.97 Å
H ×2 at 0.3836 0.9735 0.0044; neighbours 1 O at 0.99 Å
H ×2 at 0.6140 0.4713 0.4960; neighbours 1 O at 0.99 Å
H ×2 at 0.0618 0.8923 0.7261; neighbours 1 O at 1.00 Å
H ×2 at 0.9340 0.3811 0.7742; neighbours 1 O at 0.99 Å
H ×2 at 0.5294 0.7306 0.4066; neighbours 1 O at 0.98 Å
H ×2 at 0.4699 0.2342 0.0951; neighbours 1 O at 0.98 Å
H ×2 at 0.0558 0.3569 0.9509; neighbours 1 O at 0.97 Å
H ×2 at 0.9779 0.9339 0.5490; neighbours 1 O at 0.96 Å
H ×2 at 0.3069 0.9130 0.2155; neighbours 1 O at 0.97 Å
H ×2 at 0.6653 0.4749 0.3083; neighbours 1 O at 0.97 Å
H ×2 at 0.6002 0.8436 0.3893; neighbours 1 O at 0.97 Å
H ×2 at 0.3989 0.3455 0.1133; neighbours 1 O at 0.97 Å
H ×2 at 0.0004 0.5942 0.9223; neighbours 1 O at 0.98 Å
H ×2 at 0.9471 0.7277 0.8575; neighbours 1 O at 0.97 Å
Br ×2 at 0.2215 0.1759 0.0874; neighbours 1 Sn at 2.55 Å
Br ×2 at 0.7771 0.6603 0.4060; neighbours 1 Sn at 2.56 Å
Br ×2 at 0.5253 0.7119 0.1450; neighbours 1 Sn at 2.50 Å
Br ×2 at 0.4734 0.2080 0.3560; neighbours 1 Sn at 2.50 Å
Br ×2 at 0.9687 0.0520 0.8645; neighbours 1 Sn at 2.52 Å
Br ×2 at 0.0300 0.5426 0.6438; neighbours 1 Sn at 2.50 Å
Br ×2 at 0.2963 0.5506 0.1793; neighbours 1 Sn at 2.52 Å
Br ×2 at 0.7024 0.0498 0.3205; neighbours 1 Sn at 2.52 Å
Br ×2 at 0.2052 0.1841 0.8190; neighbours 1 Sn at 2.52 Å
Br ×2 at 0.7871 0.6969 0.6684; neighbours 1 Sn at 2.51 Å
Br ×2 at 0.2640 0.5845 0.9088; neighbours 1 Sn at 2.56 Å
Br ×2 at 0.7345 0.0806 0.5907; neighbours 1 Sn at 2.56 Å
O ×2 at 0.1738 0.8341 0.0215; neighbours 1 H at 0.99 Å, 2 Sn at 2.09 Å
O ×2 at 0.8287 0.3233 0.4925; neighbours 1 H at 0.98 Å, 2 Sn at 2.08 Å
O ×2 at 0.0396 0.4240 0.8944; neighbours 2 H at 0.97 Å
O ×2 at 0.9791 0.9570 0.6152; neighbours 2 H at 0.96 Å
O ×2 at 0.1102 0.8604 0.8012; neighbours 2 H at 0.97–1.00 Å, 1 Sn at 2.16 Å
O ×2 at 0.8665 0.3714 0.7059; neighbours 2 H at 0.97–0.99 Å, 1 Sn at 2.17 Å
O ×2 at 0.3664 0.8870 0.2026; neighbours 2 H at 0.97–1.00 Å, 1 Sn at 2.16 Å
O ×2 at 0.6363 0.3799 0.2971; neighbours 2 H at 0.97–1.00 Å, 1 Sn at 2.14 Å
O ×2 at 0.3177 0.9157 0.9831; neighbours 1 H at 0.99 Å, 2 Sn at 2.07 Å
O ×2 at 0.6802 0.4153 0.5153; neighbours 1 H at 0.99 Å, 2 Sn at 2.07 Å
O ×2 at 0.4935 0.0729 0.0496; neighbours 2 H at 0.97 Å
O ×2 at 0.5039 0.5701 0.4515; neighbours 2 H at 0.97 Å
O ×2 at 0.5319 0.8296 0.3888; neighbours 2 H at 0.97 Å
O ×2 at 0.4665 0.3336 0.1119; neighbours 2 H at 0.97 Å
O ×2 at 0.9836 0.6921 0.9297; neighbours 2 H at 0.97 Å
Volume 838.5 Å³ per formula unit, formation energy -1.082 eV/atom

### Sn4H26Br12O15
Space group P-1 (No. 2), 114 atoms in the conventional cell
Cell: a = 9.877 Å, b = 13.861 Å, c = 14.470 Å, α = 104.08 °, β = 109.54 °, γ = 104.97 °
Sn ×2 at 0.6749 0.8149 0.4176; neighbours 3 O at 2.08–2.14 Å, 3 Br at 2.50–2.59 Å
Sn ×2 at 0.8106 0.6808 0.5682; neighbours 3 O at 2.06–2.17 Å, 3 Br at 2.50–2.58 Å
Sn ×2 at 0.4227 0.0585 0.0745; neighbours 3 O at 2.08–2.14 Å, 3 Br at 2.51–2.56 Å
Sn ×2 at 0.9152 0.5587 0.0677; neighbours 3 O at 2.08–2.16 Å, 3 Br at 2.51–2.55 Å
H ×2 at 0.6155 0.6858 0.2171; neighbours 1 O at 1.00 Å
H ×2 at 0.6778 0.6266 0.2976; neighbours 1 O at 0.97 Å
H ×2 at 0.9632 0.8055 0.4874; neighbours 1 O at 0.99 Å
H ×2 at 0.5259 0.6935 0.5030; neighbours 1 O at 0.99 Å
H ×2 at 0.8666 0.8163 0.7681; neighbours 1 O at 0.99 Å
H ×2 at 0.8200 0.8756 0.6863; neighbours 1 O at 0.97 Å
H ×2 at 0.6113 0.0710 0.2712; neighbours 1 O at 1.00 Å
H ×2 at 0.6486 0.9976 0.1860; neighbours 1 O at 0.97 Å
H ×2 at 0.6675 0.1538 0.0312; neighbours 1 O at 0.98 Å
H ×2 at 0.0954 0.5670 0.2676; neighbours 1 O at 1.00 Å
H ×2 at 0.1840 0.5469 0.1938; neighbours 1 O at 0.97 Å
H ×2 at 0.1214 0.6493 0.9963; neighbours 1 O at 0.98 Å
H ×2 at 0.0754 0.7659 0.9172; neighbours 1 O at 0.98 Å
H ×2 at 0.1405 0.6934 0.8610; neighbours 1 O at 0.97 Å
H ×2 at 0.4699 0.9374 0.6061; neighbours 1 O at 0.97 Å
H ×2 at 0.2906 0.8749 0.5577; neighbours 1 O at 0.98 Å
H ×2 at 0.0958 0.7413 0.4134; neighbours 1 O at 0.98 Å
H ×2 at 0.1019 0.8525 0.4049; neighbours 1 O at 0.97 Å
H ×2 at 0.8200 0.7414 0.8818; neighbours 1 O at 0.97 Å
H ×2 at 0.9178 0.8611 0.9437; neighbours 1 O at 0.97 Å
H ×2 at 0.2032 0.6267 0.4400; neighbours 1 O at 0.98 Å
H ×2 at 0.0241 0.5642 0.3942; neighbours 1 O at 0.97 Å
H ×2 at 0.6021 0.2401 0.4179; neighbours 1 O at 0.98 Å
H ×2 at 0.6056 0.3506 0.4086; neighbours 1 O at 0.97 Å
H ×2 at 0.5092 0.6499 0.0438; neighbours 1 O at 0.97 Å
H ×2 at 0.6601 0.7503 0.1009; neighbours 1 O at 0.96 Å
Br ×2 at 0.7191 0.9681 0.5817; neighbours 1 Sn at 2.59 Å
Br ×2 at 0.4031 0.7973 0.3184; neighbours 1 Sn at 2.50 Å
Br ×2 at 0.8225 0.9351 0.3507; neighbours 1 Sn at 2.51 Å
Br ×2 at 0.0828 0.6948 0.6646; neighbours 1 Sn at 2.51 Å
Br ×2 at 0.7638 0.5269 0.4050; neighbours 1 Sn at 2.58 Å
Br ×2 at 0.6744 0.5678 0.6450; neighbours 1 Sn at 2.50 Å
Br ×2 at 0.5039 0.2524 0.1822; neighbours 1 Sn at 2.51 Å
Br ×2 at 0.2043 0.0599 0.9183; neighbours 1 Sn at 2.56 Å
Br ×2 at 0.2393 0.9743 0.1433; neighbours 1 Sn at 2.51 Å
Br ×2 at 0.7079 0.5604 0.9067; neighbours 1 Sn at 2.55 Å
Br ×2 at 0.9899 0.7507 0.1765; neighbours 1 Sn at 2.51 Å
Br ×2 at 0.7254 0.4731 0.1323; neighbours 1 Sn at 2.52 Å
O ×2 at 0.6328 0.6797 0.2875; neighbours 2 H at 0.97–1.00 Å, 1 Sn at 2.14 Å
O ×2 at 0.8726 0.7938 0.5045; neighbours 1 H at 0.99 Å, 2 Sn at 2.06 Å
O ×2 at 0.6134 0.7023 0.4828; neighbours 1 H at 0.99 Å, 2 Sn at 2.07 Å
O ×2 at 0.8592 0.8204 0.6996; neighbours 2 H at 0.97 Å, 1 Sn at 2.17 Å
O ×2 at 0.6116 0.0554 0.2002; neighbours 2 H at 0.97–1.00 Å, 1 Sn at 2.14 Å
O ×2 at 0.5776 0.0874 0.0068; neighbours 1 H at 0.98 Å, 2 Sn at 2.08 Å
O ×2 at 0.0833 0.5379 0.1938; neighbours 2 H at 0.97–1.00 Å, 1 Sn at 2.16 Å
O ×2 at 0.0935 0.5891 0.0198; neighbours 1 H at 0.98 Å, 2 Sn at 2.08 Å
O ×2 at 0.1591 0.7386 0.9300; neighbours 2 H at 0.97 Å
O ×2 at 0.3894 0.8895 0.6155; neighbours 2 H at 0.97 Å
O ×2 at 0.1059 0.8133 0.4519; neighbours 2 H at 0.97 Å
O ×2 at 0.9038 0.8003 0.8867; neighbours 2 H at 0.97 Å
O ×2 at 0.1031 0.6110 0.3826; neighbours 2 H at 0.97 Å
O ×2 at 0.6125 0.3122 0.4564; neighbours 2 H at 0.97 Å
O ×2 at 0.5760 0.7072 0.1107; neighbours 2 H at 0.96 Å
Volume 840.5 Å³ per formula unit, formation energy -1.082 eV/atom

### SrH2Br2O
Space group Pnma (No. 62), 24 atoms in the conventional cell
Cell: a = 11.318 Å, b = 4.270 Å, c = 9.143 Å
Sr ×4 at 0.1895 0.7500 0.3867; neighbours 2 O at 2.64 Å, 7 Br at 3.14–3.43 Å
H ×4 at 0.3817 0.2500 0.3064; neighbours 1 O at 0.97 Å
H ×4 at 0.3765 0.2500 0.4731; neighbours 1 O at 0.97 Å
Br ×4 at 0.1008 0.2500 0.6155; neighbours 4 Sr at 3.15–3.43 Å
Br ×4 at 0.1157 0.2500 0.1523; neighbours 3 Sr at 3.14–3.28 Å
O ×4 at 0.3263 0.2500 0.3873; neighbours 2 H at 0.97 Å, 2 Sr at 2.64 Å
Volume 110.5 Å³ per formula unit, formation energy -1.824 eV/atom

### UH4Br2O4
Space group P2_1/c (No. 14), 44 atoms in the conventional cell
Cell: a = 6.080 Å, b = 10.406 Å, c = 10.337 Å, β = 100.63 °
U ×4 at 0.0993 0.7988 0.6089; neighbours 4 O at 1.76–2.45 Å, 3 Br at 2.83–2.96 Å
H ×4 at 0.3510 0.5888 0.7945; neighbours 1 O at 0.97 Å
H ×4 at 0.1391 0.5185 0.7169; neighbours 1 O at 0.97 Å
H ×4 at 0.5241 0.8352 0.8326; neighbours 1 O at 0.97 Å
H ×4 at 0.5941 0.7689 0.7101; neighbours 1 O at 0.97 Å
Br ×4 at 0.7465 0.6193 0.5496; neighbours 1 U at 2.83 Å
Br ×4 at 0.2535 0.0638 0.5737; neighbours 2 U at 2.95 Å
O ×4 at 0.2308 0.7501 0.4791; neighbours 1 U at 1.76 Å
O ×4 at 0.9759 0.8565 0.7406; neighbours 1 U at 1.78 Å
O ×4 at 0.2223 0.5984 0.7248; neighbours 2 H at 0.97 Å, 1 U at 2.45 Å
O ×4 at 0.4745 0.8161 0.7395; neighbours 2 H at 0.97 Å, 1 U at 2.43 Å
Volume 160.7 Å³ per formula unit, formation energy -1.707 eV/atom

### SrHBr
Space group P4/nmm (No. 129), 6 atoms in the conventional cell, origin choice 2
Cell: a = 4.184 Å, c = 7.214 Å
Sr ×2 at 0.7500 0.7500 0.8120; neighbours 4 H at 2.49 Å, 6 Br at 3.18–3.88 Å
H ×2 at 0.7500 0.2500 0.0000; neighbours 4 Sr at 2.49 Å
Br ×2 at 0.2500 0.2500 0.6508; neighbours 6 Sr at 3.18–3.88 Å
Volume 63.2 Å³ per formula unit, formation energy -1.622 eV/atom

### ZrHBr
Space group P-3m1 (No. 164), 6 atoms in the conventional cell
Cell: a = 3.396 Å, c = 9.954 Å
Zr ×2 at 0.3333 0.6667 0.6460; neighbours 4 H at 2.04–2.14 Å, 3 Br at 2.72 Å
H ×2 at 0.3333 0.6667 0.4410; neighbours 4 Zr at 2.04–2.14 Å
Br ×2 at 0.3333 0.6667 0.1641; neighbours 3 Zr at 2.72 Å
Volume 49.7 Å³ per formula unit, formation energy -0.956 eV/atom